# MTeCl (P4/nmm), M = La, Ce, Pr and Nd (calculated, ±3 kJ/mol per atom)

compound	a (Å)	c (Å)	volume per formula unit (Å³)	M–Cl distance (Å)	formation energy from the elements (kJ/mol)
LaTeCl	4.498	8.233	83.3	3.00	-665
CeTeCl	4.456	8.171	81.1	2.97	-646
PrTeCl	4.426	8.126	79.6	2.95	-632
NdTeCl	4.408	8.087	78.6	2.93	-628

* * *

# JTh3 (Pm-3m), J = Nd, Gd, Tb, Yb and Lu (±0.07 eV/atom)

| compound | a (Å) | volume per formula unit (Å³) | J–Th distance (Å) | formation energy from the elements (eV/atom) |
| --- | --- | --- | --- | --- |
| NdTh3 | 5.049 | 128.7 | 3.57 | 0.013 |
| GdTh3 | 5.045 | 128.4 | 3.57 | 0.025 |
| TbTh3 | 5.033 | 127.5 | 3.56 | 0.010 |
| YbTh3 | 5.041 | 128.1 | 3.56 | 0.076 |
| LuTh3 | 5.016 | 126.2 | 3.55 | 0.005 |